Relaxed crystal structures (calculated, from a machine-learned potential, ±0.03 eV/atom)

### BaYSnSbO6
Space group Pc (No. 7), 40 atoms in the conventional cell
Cell: a = 8.353 Å, b = 8.367 Å, c = 11.838 Å, β = 134.86 °
Ba ×2; neighbours 12 O at 2.73–3.23 Å
Ba ×2; neighbours 12 O at 2.71–3.30 Å
Y ×2; neighbours 6 O at 2.16–2.34 Å
Y ×2; neighbours 6 O at 2.15–2.37 Å
Sn ×2; neighbours 4 O at 2.24–2.34 Å
Sn ×2; neighbours 4 O at 2.21–2.61 Å
Sb ×2; neighbours 6 O at 1.95–2.06 Å
Sb ×2; neighbours 6 O at 1.93–2.07 Å
O ×2; neighbours 1 Sb at 2.01 Å, 1 Sn at 2.24 Å, 1 Y at 2.34 Å, 2 Ba at 2.97–3.08 Å
O ×2; neighbours 1 Sb at 1.95 Å, 1 Y at 2.16 Å, 2 Ba at 2.84–3.01 Å
O ×2; neighbours 1 Sb at 2.06 Å, 1 Sn at 2.21 Å, 1 Y at 2.28 Å, 2 Ba at 2.97–3.04 Å
O ×2; neighbours 1 Sb at 1.95 Å, 1 Y at 2.21 Å, 2 Ba at 2.89–2.98 Å
O ×2; neighbours 1 Sb at 1.95 Å, 1 Y at 2.22 Å, 2 Ba at 2.71–2.79 Å
O ×2; neighbours 1 Sb at 1.95 Å, 1 Y at 2.15 Å, 2 Ba at 2.78 Å
O ×2; neighbours 1 Sb at 2.03 Å, 1 Y at 2.26 Å, 1 Sn at 2.32 Å, 2 Ba at 2.88–3.23 Å
O ×2; neighbours 1 Sb at 2.00 Å, 1 Sn at 2.34 Å, 1 Y at 2.37 Å, 2 Ba at 2.81–3.19 Å
O ×2; neighbours 1 Sb at 2.01 Å, 1 Sn at 2.24 Å, 1 Y at 2.28 Å, 2 Ba at 2.89–3.30 Å
O ×2; neighbours 1 Sb at 1.93 Å, 1 Y at 2.16 Å, 2 Ba at 2.73–2.84 Å
O ×2; neighbours 1 Sb at 2.07 Å, 2 Sn at 2.27–2.33 Å, 1 Y at 2.35 Å, 2 Ba at 3.17–3.29 Å
O ×2; neighbours 1 Sb at 1.97 Å, 1 Y at 2.20 Å, 1 Sn at 2.61 Å, 2 Ba at 2.86–2.96 Å
Volume 146.6 Å³ per formula unit, formation energy -2.579 eV/atom

---

### Ba3SrSb2O9
Space group P-1 (No. 2), 30 atoms in the conventional cell
Cell: a = 6.045 Å, b = 6.065 Å, c = 15.126 Å, α = 90.65 °, β = 91.84 °, γ = 119.60 °
Ba ×2; neighbours 12 O at 2.65–3.63 Å
Ba ×2; neighbours 11 O at 2.72–3.54 Å
Ba ×2; neighbours 11 O at 2.63–3.49 Å
Sr ×1; neighbours 6 O at 2.35–2.43 Å
Sr ×1; neighbours 6 O at 2.38 Å
Sb ×2; neighbours 6 O at 1.91–2.12 Å
Sb ×2; neighbours 6 O at 1.92–2.12 Å
O ×2; neighbours 1 Sb at 1.92 Å, 1 Sr at 2.40 Å, 4 Ba at 2.83–3.49 Å
O ×2; neighbours 1 Sb at 1.91 Å, 1 Sr at 2.35 Å, 4 Ba at 2.78–3.54 Å
O ×2; neighbours 1 Sb at 1.92 Å, 1 Sr at 2.39 Å, 4 Ba at 2.65–3.45 Å
O ×2; neighbours 1 Sb at 1.92 Å, 1 Sr at 2.43 Å, 3 Ba at 2.82–3.33 Å
O ×2; neighbours 2 Sb at 2.08–2.12 Å, 4 Ba at 2.87–3.25 Å
O ×2; neighbours 1 Sb at 1.92 Å, 1 Sr at 2.40 Å, 3 Ba at 2.69–3.33 Å
O ×2; neighbours 1 Sb at 1.92 Å, 1 Sr at 2.38 Å, 4 Ba at 2.63–3.63 Å
O ×2; neighbours 2 Sb at 2.03–2.12 Å, 4 Ba at 2.76–3.39 Å
O ×2; neighbours 2 Sb at 2.05–2.09 Å, 4 Ba at 2.84–3.42 Å
Volume 240.8 Å³ per formula unit, formation energy -2.646 eV/atom

---

### BaSrTbSbO6
Space group P222 (No. 16), 40 atoms in the conventional cell
Cell: a = 8.327 Å, b = 8.348 Å, c = 8.358 Å
Ba ×1; neighbours 12 O at 2.89–3.07 Å
Ba ×1; neighbours 12 O at 2.89–3.02 Å
Ba ×1; neighbours 12 O at 2.73–3.16 Å
Ba ×1; neighbours 12 O at 2.75–3.31 Å
Sr ×1; neighbours 12 O at 2.59–3.28 Å
Sr ×1; neighbours 12 O at 2.63–3.25 Å
Sr ×1; neighbours 12 O at 2.65–3.32 Å
Sr ×1; neighbours 12 O at 2.60–3.18 Å
Tb ×4; neighbours 6 O at 2.21–2.25 Å
Sb ×4; neighbours 6 O at 1.97–1.99 Å
O ×4; neighbours 1 Sb at 1.99 Å, 1 Tb at 2.25 Å, 3 Ba at 2.75–3.16 Å, 1 Sr at 3.02 Å
O ×4; neighbours 1 Sb at 1.98 Å, 1 Tb at 2.24 Å, 2 Sr at 2.60–2.97 Å, 2 Ba at 2.98–3.31 Å
O ×4; neighbours 1 Sb at 1.98 Å, 1 Tb at 2.23 Å, 2 Ba at 2.73–3.07 Å, 2 Sr at 2.86–3.18 Å
O ×4; neighbours 1 Sb at 1.97 Å, 1 Tb at 2.21 Å, 3 Sr at 2.65–3.25 Å, 1 Ba at 2.89 Å
O ×4; neighbours 1 Sb at 1.98 Å, 1 Tb at 2.24 Å, 2 Sr at 2.59–3.32 Å, 2 Ba at 2.94–3.02 Å
O ×4; neighbours 1 Sb at 1.98 Å, 1 Tb at 2.24 Å, 2 Sr at 2.63–3.28 Å, 2 Ba at 2.92–3.02 Å
Volume 145.2 Å³ per formula unit, formation energy -3.009 eV/atom

---

### BaSrTbSbO6
Space group P-1 (No. 2), 20 atoms in the conventional cell
Cell: a = 5.898 Å, b = 5.909 Å, c = 8.324 Å, α = 89.77 °, β = 89.76 °, γ = 89.70 °
Ba ×2; neighbours 12 O at 2.73–3.40 Å
Sr ×2; neighbours 12 O at 2.59–3.32 Å
Tb ×1; neighbours 6 O at 2.23–2.25 Å
Tb ×1; neighbours 6 O at 2.23–2.25 Å
Sb ×1; neighbours 6 O at 1.98 Å
Sb ×1; neighbours 6 O at 1.98 Å
O ×2; neighbours 1 Sb at 1.98 Å, 1 Tb at 2.23 Å, 2 Ba at 2.76–2.95 Å, 2 Sr at 2.89–3.21 Å
O ×2; neighbours 1 Sb at 1.99 Å, 1 Tb at 2.25 Å, 2 Sr at 2.62–2.99 Å, 2 Ba at 2.87–3.40 Å
O ×2; neighbours 1 Sb at 1.99 Å, 1 Tb at 2.25 Å, 2 Sr at 2.64–3.08 Å, 2 Ba at 2.81–3.34 Å
O ×2; neighbours 1 Sb at 1.98 Å, 1 Tb at 2.23 Å, 2 Ba at 2.76–2.91 Å, 2 Sr at 2.93–3.21 Å
O ×2; neighbours 1 Sb at 1.98 Å, 1 Tb at 2.24 Å, 2 Sr at 2.65–3.28 Å, 2 Ba at 2.73–3.21 Å
O ×2; neighbours 1 Sb at 1.99 Å, 1 Tb at 2.25 Å, 2 Sr at 2.59–3.32 Å, 2 Ba at 2.93–3.02 Å
Volume 145.1 Å³ per formula unit, formation energy -3.010 eV/atom

---

### BaSrTbSbO6
Space group F-43m (No. 216), 40 atoms in the conventional cell
Cell: a = 8.368 Å
Ba ×4; neighbours 12 O at 2.96 Å
Sr ×4; neighbours 12 O at 2.96 Å
Tb ×4; neighbours 6 O at 2.21 Å
Sb ×4; neighbours 6 O at 1.97 Å
O ×24; neighbours 1 Sb at 1.97 Å, 1 Tb at 2.21 Å, 2 Sr at 2.96 Å, 2 Ba at 2.96 Å
Volume 146.5 Å³ per formula unit, formation energy -2.992 eV/atom
Same arrangement of atoms: SrCrBiSbO6, CaEuZrWO6, SrCaNdSbO6, BaSrNdNbO6

---

### BaSrYSbO6
Space group F-43m (No. 216), 40 atoms in the conventional cell
Cell: a = 8.325 Å
Ba ×4; neighbours 12 O at 2.95 Å
Sr ×4; neighbours 12 O at 2.95 Å
Y ×4; neighbours 6 O at 2.19 Å
Sb ×4; neighbours 6 O at 1.97 Å
O ×24; neighbours 1 Sb at 1.97 Å, 1 Y at 2.19 Å, 2 Sr at 2.95 Å, 2 Ba at 2.95 Å
Volume 144.2 Å³ per formula unit, formation energy -3.036 eV/atom
Same arrangement of atoms: KLaZrTiO6, KTbPrNbO6, CaFeSnNbO6, NaCaZrNbO6

---

### BaSrYSbO6
Space group P222 (No. 16), 40 atoms in the conventional cell
Cell: a = 8.294 Å, b = 8.308 Å, c = 8.319 Å
Ba ×1; neighbours 12 O at 2.89–3.04 Å
Ba ×1; neighbours 12 O at 2.89–3.00 Å
Ba ×1; neighbours 12 O at 2.74–3.13 Å
Ba ×1; neighbours 12 O at 2.75–3.26 Å
Sr ×1; neighbours 12 O at 2.61–3.24 Å
Sr ×1; neighbours 12 O at 2.64–3.21 Å
Sr ×1; neighbours 12 O at 2.66–3.27 Å
Sr ×1; neighbours 12 O at 2.62–3.14 Å
Y ×4; neighbours 6 O at 2.19–2.23 Å
Sb ×4; neighbours 6 O at 1.97–1.99 Å
O ×4; neighbours 1 Sb at 1.99 Å, 1 Y at 2.23 Å, 3 Ba at 2.75–3.13 Å, 1 Sr at 2.99 Å
O ×4; neighbours 1 Sb at 1.98 Å, 1 Y at 2.22 Å, 2 Sr at 2.62–2.96 Å, 2 Ba at 2.96–3.26 Å
O ×4; neighbours 1 Sb at 1.98 Å, 1 Y at 2.20 Å, 2 Ba at 2.74–3.04 Å, 2 Sr at 2.85–3.14 Å
O ×4; neighbours 1 Sb at 1.97 Å, 1 Y at 2.19 Å, 3 Sr at 2.66–3.21 Å, 1 Ba at 2.89 Å
O ×4; neighbours 1 Sb at 1.98 Å, 1 Y at 2.22 Å, 2 Sr at 2.61–3.27 Å, 2 Ba at 2.92–3.00 Å
O ×4; neighbours 1 Sb at 1.98 Å, 1 Y at 2.22 Å, 2 Sr at 2.64–3.24 Å, 2 Ba at 2.91–3.00 Å
Volume 143.3 Å³ per formula unit, formation energy -3.048 eV/atom

---

### Ba2TbSbO6
Space group Fm-3m (No. 225), 40 atoms in the conventional cell
Cell: a = 8.424 Å
Ba ×8; neighbours 12 O at 2.98 Å
Tb ×4; neighbours 6 O at 2.23 Å
Sb ×4; neighbours 6 O at 1.98 Å
O ×24; neighbours 1 Sb at 1.98 Å, 1 Tb at 2.23 Å, 4 Ba at 2.98 Å
Volume 149.4 Å³ per formula unit, formation energy -3.031 eV/atom
Same arrangement of atoms: Rb2KScBr6, Rb2AgCeF6, Sr2NdMnO6, Cs2AgAlCl6